## Crystal structures (calculated, ±0.7 kcal/mol per atom)

### VMoO5
Space group Cm (No. 8), 14 atoms in the conventional cell
Cell: a = 9.319 Å, b = 3.746 Å, c = 6.508 Å, β = 132.51 °
V ×2 at 0.0131 0.5000 0.6487; neighbours 6 O at 1.62–2.20 Å
Mo ×2 at 0.1393 0.5000 0.3234; neighbours 6 O at 1.72–2.42 Å
O ×2 at 0.2335 0.5000 0.7733; neighbours 1 V at 1.62 Å, 1 Mo at 2.42 Å
O ×2 at 0.9299 0.0000 0.5855; neighbours 2 V at 1.96 Å, 1 Mo at 2.00 Å
O ×2 at 0.5597 0.0000 0.9954; neighbours 1 Mo at 1.72 Å, 1 V at 1.99 Å
O ×2 at 0.9260 0.5000 0.2669; neighbours 1 Mo at 1.76 Å, 1 V at 2.03 Å
O ×2 at 0.1986 0.0000 0.4069; neighbours 2 Mo at 1.92 Å, 1 V at 2.20 Å
Volume 83.7 Å³ per formula unit, formation energy -348 kcal/mol

### VMoO5
Space group Cm (No. 8), 14 atoms in the conventional cell
Cell: a = 11.804 Å, b = 3.753 Å, c = 4.093 Å, β = 90.49 °
V ×2 at 0.1526 0.0000 0.1084; neighbours 6 O at 1.60–2.50 Å
Mo ×2 at 0.3493 0.5000 0.9020; neighbours 6 O at 1.69–2.40 Å
O ×2 at 0.4962 0.5000 0.9968; neighbours 1 Mo at 1.77 Å, 1 V at 1.90 Å
O ×2 at 0.1486 0.0000 0.4988; neighbours 2 V at 1.60–2.50 Å
O ×2 at 0.3204 0.0000 1.0000; neighbours 2 Mo at 1.95 Å, 1 V at 2.03 Å
O ×2 at 0.1844 0.5000 0.0060; neighbours 2 V at 1.96 Å, 1 Mo at 2.00 Å
O ×2 at 0.3502 0.5000 0.4881; neighbours 2 Mo at 1.69–2.40 Å
Volume 90.7 Å³ per formula unit, formation energy -350 kcal/mol

### V2MoO8
Space group P1 (No. 1), 11 atoms in the conventional cell
Cell: a = 3.681 Å, b = 4.182 Å, c = 9.520 Å, α = 89.93 °, β = 78.88 °, γ = 89.34 °
V ×1 at 0.8298 0.4025 0.3791; neighbours 6 O at 1.58–2.60 Å
V ×1 at 0.2102 0.6128 0.6200; neighbours 6 O at 1.58–2.60 Å
Mo ×1 at 0.9380 0.4159 0.9988; neighbours 6 O at 1.69–2.49 Å
O ×1 at 0.4744 0.5152 0.0005; neighbours 2 Mo at 1.75–2.03 Å
O ×1 at 0.9536 0.0108 0.9999; neighbours 2 Mo at 1.69–2.49 Å
O ×1 at 0.8336 0.0236 0.3765; neighbours 2 V at 1.58–2.60 Å
O ×1 at 0.2042 0.9917 0.6245; neighbours 2 V at 1.58–2.60 Å
O ×1 at 0.9128 0.5069 0.1961; neighbours 1 V at 1.76 Å, 1 Mo at 1.90 Å
O ×1 at 0.1087 0.5037 0.8038; neighbours 1 V at 1.78 Å, 1 Mo at 1.88 Å
O ×1 at 0.7259 0.5176 0.5837; neighbours 3 V at 1.90–1.97 Å
O ×1 at 0.3088 0.4992 0.4171; neighbours 3 V at 1.92–1.95 Å
Volume 143.8 Å³ per formula unit, formation energy -550 kcal/mol

### MoWO6
Space group Cm (No. 8), 16 atoms in the conventional cell
Cell: a = 5.547 Å, b = 5.505 Å, c = 7.329 Å, β = 90.03 °
Mo ×2 at 0.4187 0.5000 0.2557; neighbours 6 O at 1.72–2.21 Å
W ×2 at 0.5750 0.5000 0.7559; neighbours 6 O at 1.76–2.17 Å
O ×4 at 0.7767 0.7460 0.7593; neighbours 2 W at 1.76–2.17 Å
O ×4 at 0.2252 0.2556 0.2591; neighbours 2 Mo at 1.72–2.21 Å
O ×2 at 0.5029 0.5000 0.5077; neighbours 1 W at 1.86 Å, 1 Mo at 1.90 Å
O ×2 at 0.4999 0.5000 0.0099; neighbours 1 Mo at 1.86 Å, 1 W at 1.91 Å
Volume 111.9 Å³ per formula unit, formation energy -381 kcal/mol

### MoWO6
Space group Cm (No. 8), 16 atoms in the conventional cell
Cell: a = 9.137 Å, b = 5.400 Å, c = 5.329 Å, β = 125.23 °
Mo ×2 at 0.0101 0.5000 0.5106; neighbours 6 O at 1.75–2.12 Å
W ×2 at 0.5267 0.5000 0.0114; neighbours 6 O at 1.76–2.11 Å
O ×4 at 0.0349 0.7489 0.2304; neighbours 1 W at 1.76 Å, 1 Mo at 2.12 Å
O ×4 at 0.9580 0.2478 0.6559; neighbours 1 Mo at 1.76 Å, 1 W at 2.10 Å
O ×2 at 0.7520 0.5000 0.1190; neighbours 1 W at 1.79 Å, 1 Mo at 2.06 Å
O ×2 at 0.2448 0.5000 0.7611; neighbours 1 Mo at 1.75 Å, 1 W at 2.11 Å
Volume 107.4 Å³ per formula unit, formation energy -379 kcal/mol

### MoW2O8
Space group P-1 (No. 2), 11 atoms in the conventional cell
Cell: a = 4.871 Å, b = 5.285 Å, c = 6.280 Å, α = 110.99 °, β = 90.44 °, γ = 103.31 °
Mo ×1 at 0.5000 0.0000 0.0000; neighbours 6 O at 1.99–2.07 Å
W ×2 at 0.2367 0.5337 0.1984; neighbours 6 O at 1.69–2.54 Å
O ×2 at 0.1457 0.7365 0.4496; neighbours 1 W at 1.69 Å
O ×2 at 0.3663 0.2714 0.2639; neighbours 1 W at 1.82 Å, 1 Mo at 1.99 Å
O ×2 at 0.1223 0.7072 0.9697; neighbours 2 W at 1.94–2.09 Å, 1 Mo at 2.07 Å
O ×2 at 0.4155 0.2383 0.8369; neighbours 2 W at 1.91–2.54 Å, 1 Mo at 1.99 Å
Volume 146.1 Å³ per formula unit, formation energy -502 kcal/mol

### Mo2W2O5
Space group Pmm2 (No. 25), 9 atoms in the conventional cell
Cell: a = 3.252 Å, b = 8.667 Å, c = 3.464 Å
Mo ×2 at 0.5000 0.1787 0.0115; neighbours 4 O at 1.97–2.17 Å, 4 W at 2.82–2.86 Å
W ×1 at 0.0000 0.0000 0.5210; neighbours 8 Mo at 2.82–2.86 Å, 4 W at 3.25–3.46 Å
W ×1 at 0.0000 0.5000 0.3308; neighbours 8 O at 1.91–2.32 Å
O ×2 at 0.5000 0.3249 0.5191; neighbours 2 Mo at 2.12–2.17 Å, 2 W at 2.32 Å
O ×1 at 0.5000 0.5000 0.0420; neighbours 2 W at 1.91 Å
O ×2 at 0.0000 0.3077 0.0225; neighbours 2 Mo at 1.97 Å, 1 W at 1.98 Å
Volume 97.6 Å³ per formula unit, formation energy -162 kcal/mol

### MoW11O36
Space group P1 (No. 1), 48 atoms in the conventional cell
Cell: a = 3.893 Å, b = 7.308 Å, c = 25.388 Å, α = 89.90 °, β = 89.96 °, γ = 89.91 °
Mo ×1 at 0.9278 0.9667 0.4997; neighbours 6 O at 1.72–2.20 Å
W ×1 at 0.9319 0.4666 0.2496; neighbours 6 O at 1.75–2.15 Å
W ×1 at 0.9350 0.4682 0.7504; neighbours 6 O at 1.75–2.15 Å
W ×1 at 0.0630 0.2635 0.1172; neighbours 6 O at 1.75–2.15 Å
W ×1 at 0.0661 0.7647 0.8672; neighbours 6 O at 1.75–2.15 Å
W ×1 at 0.0647 0.7636 0.1328; neighbours 6 O at 1.75–2.15 Å
W ×1 at 0.0649 0.2647 0.8830; neighbours 6 O at 1.75–2.15 Å
W ×1 at 0.0638 0.9671 0.0000; neighbours 6 O at 1.75–2.15 Å
W ×1 at 0.0672 0.2650 0.3827; neighbours 6 O at 1.75–2.15 Å
W ×1 at 0.9376 0.7667 0.6337; neighbours 6 O at 1.75–2.15 Å
W ×1 at 0.9359 0.7640 0.3664; neighbours 6 O at 1.75–2.15 Å
W ×1 at 0.9380 0.2675 0.6165; neighbours 6 O at 1.76–2.15 Å
O ×1 at 0.0053 0.5053 0.1061; neighbours 2 W at 1.80–2.02 Å
O ×1 at 0.0067 0.5063 0.8941; neighbours 2 W at 1.80–2.02 Å
O ×1 at 0.0049 0.0051 0.1440; neighbours 2 W at 1.80–2.02 Å
O ×1 at 0.0067 0.0066 0.8563; neighbours 2 W at 1.80–2.02 Å
O ×1 at 0.9922 0.3128 0.1950; neighbours 2 W at 1.80–2.03 Å
O ×1 at 0.0040 0.6778 0.8017; neighbours 2 W at 1.80–2.03 Å
O ×1 at 0.0020 0.6753 0.1984; neighbours 2 W at 1.80–2.02 Å
O ×1 at 0.9957 0.3146 0.8052; neighbours 2 W at 1.80–2.03 Å
O ×1 at 0.0070 0.1789 0.4481; neighbours 1 W at 1.79 Å, 1 Mo at 2.05 Å
O ×1 at 0.9954 0.8189 0.5545; neighbours 1 Mo at 1.78 Å, 1 W at 2.06 Å
O ×1 at 0.9921 0.8162 0.4456; neighbours 1 Mo at 1.78 Å, 1 W at 2.06 Å
O ×1 at 0.9937 0.1820 0.5512; neighbours 1 W at 1.79 Å, 1 Mo at 2.06 Å
O ×1 at 0.5122 0.9877 0.0001; neighbours 2 W at 1.75–2.15 Å
O ×1 at 0.0063 0.5085 0.3933; neighbours 2 W at 1.82–2.01 Å
O ×1 at 0.9977 0.5111 0.6062; neighbours 2 W at 1.81–2.01 Å
O ×1 at 0.9999 0.0064 0.3564; neighbours 2 W at 1.81–2.02 Å
O ×1 at 0.9972 0.0092 0.6436; neighbours 2 W at 1.81–2.02 Å
O ×1 at 0.9958 0.3150 0.3046; neighbours 2 W at 1.80–2.03 Å
O ×1 at 0.9937 0.6812 0.6994; neighbours 2 W at 1.79–2.04 Å
O ×1 at 0.9893 0.6790 0.3006; neighbours 2 W at 1.79–2.04 Å
O ×1 at 0.9940 0.3172 0.6955; neighbours 2 W at 1.80–2.05 Å
O ×1 at 0.0041 0.1769 0.0514; neighbours 2 W at 1.80–2.03 Å
O ×1 at 0.0059 0.8138 0.9453; neighbours 2 W at 1.80–2.03 Å
O ×1 at 0.0052 0.8135 0.0550; neighbours 2 W at 1.80–2.02 Å
O ×1 at 0.0050 0.1773 0.9488; neighbours 2 W at 1.80–2.02 Å
O ×1 at 0.5154 0.2560 0.3772; neighbours 2 W at 1.75–2.15 Å
O ×1 at 0.4890 0.7581 0.6280; neighbours 2 W at 1.75–2.15 Å
O ×1 at 0.4874 0.7558 0.3723; neighbours 2 W at 1.75–2.15 Å
O ×1 at 0.4890 0.2588 0.6223; neighbours 2 W at 1.76–2.15 Å
O ×1 at 0.4834 0.4878 0.2498; neighbours 2 W at 1.75–2.15 Å
O ×1 at 0.4865 0.4903 0.7505; neighbours 2 W at 1.75–2.15 Å
O ×1 at 0.5111 0.2533 0.1224; neighbours 2 W at 1.75–2.15 Å
O ×1 at 0.5145 0.7549 0.8724; neighbours 2 W at 1.75–2.15 Å
O ×1 at 0.5131 0.7537 0.1278; neighbours 2 W at 1.75–2.15 Å
O ×1 at 0.5130 0.2546 0.8779; neighbours 2 W at 1.75–2.15 Å
O ×1 at 0.4897 0.9917 0.4999; neighbours 2 Mo at 1.72–2.20 Å
Volume 722.3 Å³ per formula unit, formation energy -2394 kcal/mol